XUN2 (Pnma), X = V, Nb and Ta (calculated, ±0.07 eV per atom)

{"compound": "VUN2", "a (Å)": "5.465", "b (Å)": "3.156", "c (Å)": "10.604", "X–N distance (Å)": "2.06", "formation energy from the elements (eV per formula unit)": "-5.68"}
{"compound": "NbUN2", "a (Å)": "5.670", "b (Å)": "3.241", "c (Å)": "10.911", "X–N distance (Å)": "2.17", "formation energy from the elements (eV per formula unit)": "-5.79"}
{"compound": "TaUN2", "a (Å)": "5.661", "b (Å)": "3.235", "c (Å)": "10.922", "X–N distance (Å)": "2.15", "formation energy from the elements (eV per formula unit)": "-5.72"}

---

U3NO23 polymorphs (±4 kcal/mol)

1) P1, 472.1 Å³ per formula unit, relative energy 28.6 kcal/mol; a = 8.422 Å, b = 10.608 Å, c = 11.099 Å, α = 106.8 °, β = 93.1 °, γ = 94.1 °
   U: 6 to 7 O at 1.78–2.96 Å
   N: 3 O at 1.20–1.30 Å
   O: 0 to 3 U at 1.78–2.96 Å, 0 to 1 O at 1.20 Å, 0 to 1 N at 1.20–1.30 Å
2) P1, 446.0 Å³ per formula unit, relative energy 0.0 kcal/mol; a = 9.189 Å, b = 9.610 Å, c = 11.001 Å, α = 80.0 °, β = 69.1 °, γ = 89.4 °
   U: 6 to 9 O at 1.77–3.26 Å
   N: 3 O at 1.20–1.30 Å
   O: 0 to 3 U at 1.77–3.26 Å, 0 to 2 O at 1.20–1.41 Å, 0 to 1 N at 1.20–1.30 Å

---

Crystal structure (±4 kJ/mol per atom)

UNSO6F
Space group Pca2_1 (No. 29), 40 atoms in the conventional cell
Cell: a = 8.717 Å, b = 6.970 Å, c = 10.707 Å
U ×4 at 0.6220 0.9111 0.9945; neighbours 5 O at 1.75–2.49 Å, 2 F at 2.28 Å
S ×4 at 0.9730 0.5969 0.0286; neighbours 4 O at 1.43–1.64 Å
N ×4 at 0.1337 0.5625 0.2230; neighbours 1 O at 1.33 Å
O ×4 at 0.6134 0.9125 0.1582; neighbours 1 U at 1.75 Å
O ×4 at 0.6272 0.9075 0.8310; neighbours 1 U at 1.75 Å
O ×4 at 0.8151 0.6496 0.0157; neighbours 1 S at 1.43 Å, 1 U at 2.49 Å
O ×4 at 0.0061 0.4077 0.9831; neighbours 1 S at 1.43 Å, 1 U at 2.44 Å
O ×4 at 0.9906 0.5851 0.1812; neighbours 1 N at 1.33 Å, 1 S at 1.64 Å
O ×4 at 0.0827 0.7387 0.9882; neighbours 1 S at 1.44 Å, 1 U at 2.47 Å
F ×4 at 0.3624 0.9590 0.9940; neighbours 2 U at 2.28 Å
Volume 162.6 Å³ per formula unit, formation energy -1673 kJ/mol

---

Bond lengths by coordination number

U–N: neighbours 6; average length, median 2.41 Å; average length, middle 80% 2.28–2.46 Å; crystals 22; example ZrUN2. U–N: neighbours 7; average length, median 2.39 Å; average length, middle 80% 2.28–2.42 Å; crystals 8; example VUN2.

---

U–N compounds (±0.07 eV per atom of the compound)

| compound | N per U | formation energy per U (eV) | formation energy per N (eV) |
| --- | --- | --- | --- |
| UN | 1.00 | -3.08 | -3.08 |
| U2N3 | 1.50 | -3.80 | -2.53 |
| U4N7 | 1.75 | -4.13 | -2.36 |
| UN2 | 2.00 | -4.12 | -2.06 |

4 UN + N2 → 2 U2N3: -2.88 ± 0.8 eV, or -1.44 per N
4 U2N3 + N2 -> 2 U4N7: -2.66 ± 1.8 eV, or -1.33 per N

---

UN2O7 polymorphs (±7 meV/atom)

a) Pbcn, 169.7 Å³ per formula unit, relative energy 15 meV/atom; a = 5.060 Å, b = 9.499 Å, c = 14.122 Å
   U: 6 O at 1.76–2.49 Å, 2 N at 2.45 Å
   N: 2 O at 1.24 Å, 1 U at 2.45 Å
   O: 0 to 1 N at 1.24 Å, 0 to 1 U at 1.76–2.49 Å

b) P1, 170.3 Å³ per formula unit, relative energy 0 meV/atom; a = 4.256 Å, b = 10.260 Å, c = 15.600 Å, α = 90.2 °, β = 90.0 °, γ = 90.3 °
   U: 8 O at 1.76–2.55 Å
   N: 2 O at 1.23–1.31 Å
   O: 0 to 2 U at 1.76–2.55 Å, 0 to 1 N at 1.23–1.31 Å

---

Crystal structures (±0.05 eV/atom)

### U3NF13
Space group Pmc2_1 (No. 26), 34 atoms in the conventional cell
Cell: a = 7.890 Å, b = 7.290 Å, c = 8.274 Å
U ×2 at 0.5000 0.8852 0.4945; neighbours 9 F at 2.23–2.39 Å
U ×4 at 0.7559 0.3888 0.3380; neighbours 9 F at 2.22–2.41 Å
N ×2 at 0.0000 0.8926 0.1974
F ×2 at 0.0000 0.5533 0.3467; neighbours 2 U at 2.27 Å
F ×4 at 0.7991 0.5394 0.0957; neighbours 2 U at 2.22–2.31 Å
F ×4 at 0.7478 0.8189 0.6399; neighbours 2 U at 2.23–2.35 Å
F ×4 at 0.6861 0.8893 0.9496; neighbours 2 U at 2.24–2.30 Å
F ×4 at 0.6656 0.6810 0.3632; neighbours 2 U at 2.26 Å
F ×2 at 0.0000 0.7725 0.8595; neighbours 2 U at 2.26 Å
F ×2 at 0.5000 0.9585 0.2260; neighbours 2 U at 2.23–2.29 Å
F ×2 at 0.5000 0.6331 0.6793; neighbours 3 U at 2.39–2.41 Å
F ×2 at 0.5000 0.6077 0.9633; neighbours 2 U at 2.27 Å
Volume 238.0 Å³ per formula unit, formation energy -3.338 eV/atom

---

### NaC2N3
Space group P2_1/c (No. 14), 24 atoms in the conventional cell
Cell: a = 4.015 Å, b = 17.648 Å, c = 6.115 Å, β = 131.13 °
Na ×4 at 0.6796 0.6742 0.4269; neighbours 4 N at 2.46–2.83 Å
C ×4 at 0.0212 0.9977 0.6290; neighbours 2 N at 1.29–1.42 Å, 1 C at 1.47 Å
C ×4 at 0.7198 0.8316 0.3620; neighbours 1 N at 1.17 Å
N ×4 at 0.8019 0.8210 0.5826; neighbours 1 C at 1.17 Å, 3 Na at 2.46–2.69 Å
N ×4 at 0.5614 0.0218 0.1002; neighbours 1 N at 1.24 Å, 1 C at 1.42 Å, 1 Na at 2.83 Å
N ×4 at 0.7062 0.9989 0.6343; neighbours 1 C at 1.29 Å, 1 N at 1.36 Å
Volume 81.6 Å³ per formula unit, formation energy 0.316 eV/atom

---

### Zr2N2O
Space group P1 (No. 1), 30 atoms in the conventional cell
Cell: a = 5.433 Å, b = 6.969 Å, c = 9.748 Å, α = 103.45 °, β = 90.02 °, γ = 90.24 °
Zr ×1 at 0.7110 0.8505 0.9140; neighbours 6 N at 2.13–2.77 Å, 1 O at 2.15 Å
Zr ×1 at 0.7040 0.8460 0.5802; neighbours 5 N at 2.13–2.31 Å, 2 O at 2.17–2.43 Å
Zr ×1 at 0.6975 0.8467 0.2473; neighbours 2 O at 2.15–2.45 Å, 5 N at 2.16–2.32 Å
Zr ×1 at 0.2100 0.6582 0.8815; neighbours 5 N at 2.11–2.28 Å, 2 O at 2.28–2.46 Å
Zr ×1 at 0.1979 0.6509 0.2137; neighbours 5 N at 2.14–2.30 Å, 2 O at 2.17–2.49 Å
Zr ×1 at 0.2012 0.6549 0.5494; neighbours 5 N at 2.16–2.34 Å, 2 O at 2.16–2.44 Å
Zr ×1 at 0.7655 0.3934 0.6703; neighbours 2 O at 2.13–2.16 Å, 4 N at 2.13–2.20 Å
Zr ×1 at 0.7943 0.3822 0.3366; neighbours 4 N at 2.13–2.19 Å, 3 O at 2.25–2.95 Å
Zr ×1 at 0.7616 0.3964 0.0054; neighbours 4 N at 2.12–2.21 Å, 2 O at 2.13–2.17 Å
Zr ×1 at 0.3059 0.1316 0.7944; neighbours 4 N at 2.13–2.57 Å, 3 O at 2.18–2.27 Å
Zr ×1 at 0.2816 0.1079 0.4572; neighbours 4 N at 2.13–2.18 Å, 2 O at 2.20 Å
Zr ×1 at 0.2836 0.1108 0.1243; neighbours 4 N at 2.13–2.19 Å, 2 O at 2.19–2.21 Å
N ×1 at 0.4257 0.8090 0.0739; neighbours 5 Zr at 2.19–2.30 Å
N ×1 at 0.4326 0.8199 0.7439; neighbours 5 Zr at 2.21–2.34 Å
N ×1 at 0.4245 0.8072 0.4060; neighbours 5 Zr at 2.18–2.29 Å
N ×1 at 0.9286 0.6890 0.7225; neighbours 5 Zr at 2.19–2.31 Å
N ×1 at 0.9255 0.6918 0.0524; neighbours 5 Zr at 2.19–2.32 Å
N ×1 at 0.9270 0.6885 0.3875; neighbours 5 Zr at 2.19–2.31 Å
N ×1 at 0.5189 0.4717 0.8494; neighbours 5 Zr at 2.11–2.77 Å
N ×1 at 0.0418 0.3621 0.5018; neighbours 4 Zr at 2.13–2.20 Å
N ×1 at 0.0392 0.3619 0.1635; neighbours 4 Zr at 2.13–2.21 Å
N ×1 at 0.5469 0.1347 0.9674; neighbours 4 Zr at 2.12 Å
N ×1 at 0.5456 0.1324 0.6216; neighbours 4 Zr at 2.13 Å
N ×1 at 0.5378 0.1379 0.2960; neighbours 4 Zr at 2.14–2.16 Å
O ×1 at 0.5541 0.5084 0.5240; neighbours 4 Zr at 2.13–2.43 Å
O ×1 at 0.5515 0.5044 0.1911; neighbours 4 Zr at 2.13–2.45 Å
O ×1 at 0.0219 0.3572 0.8323; neighbours 4 Zr at 2.16–2.28 Å
O ×1 at 0.0605 0.0010 0.9350; neighbours 4 Zr at 2.15–2.46 Å
O ×1 at 0.0466 0.9976 0.2717; neighbours 5 Zr at 2.15–2.95 Å
O ×1 at 0.0572 0.9959 0.6093; neighbours 4 Zr at 2.17–2.44 Å
Volume 59.8 Å³ per formula unit, formation energy -2.267 eV/atom

---

### Sm2Si2O7
Space group P4_1 (No. 76), 88 atoms in the conventional cell
Cell: a = 6.660 Å, c = 24.288 Å
Sm ×4 at 0.3684 0.7493 0.6384; neighbours 9 O at 2.34–2.77 Å
Sm ×4 at 0.1560 0.5848 0.5011; neighbours 8 O at 2.27–3.07 Å
Sm ×4 at 0.9814 0.3388 0.6471; neighbours 9 O at 2.33–2.95 Å
Sm ×4 at 0.7199 0.2169 0.5008; neighbours 8 O at 2.35–2.96 Å
Si ×4 at 0.4866 0.2214 0.6201; neighbours 4 O at 1.60–1.67 Å
Si ×4 at 0.2326 0.1279 0.5186; neighbours 4 O at 1.59–1.64 Å
Si ×4 at 0.8976 0.8146 0.6133; neighbours 4 O at 1.59–1.66 Å
Si ×4 at 0.6437 0.7484 0.5140; neighbours 4 O at 1.60–1.65 Å
O ×4 at 0.6910 0.3052 0.5943; neighbours 1 Si at 1.60 Å, 2 Sm at 2.33–2.35 Å
O ×4 at 0.3376 0.3898 0.6444; neighbours 1 Si at 1.61 Å, 3 Sm at 2.40–3.07 Å
O ×4 at 0.5151 0.0522 0.6665; neighbours 1 Si at 1.61 Å, 2 Sm at 2.27–2.34 Å
O ×4 at 0.3826 0.0820 0.5708; neighbours 2 Si at 1.64–1.67 Å, 2 Sm at 2.76–2.96 Å
O ×4 at 0.3670 0.2682 0.4773; neighbours 1 Si at 1.64 Å, 3 Sm at 2.44–2.60 Å
O ×4 at 0.0463 0.2671 0.5379; neighbours 1 Si at 1.62 Å, 3 Sm at 2.38–2.73 Å
O ×4 at 0.0581 0.6413 0.5937; neighbours 1 Si at 1.64 Å, 3 Sm at 2.37–2.45 Å
O ×4 at 0.1724 0.9264 0.4872; neighbours 1 Si at 1.59 Å, 2 Sm at 2.30–2.53 Å
O ×4 at 0.7369 0.7073 0.6538; neighbours 1 Si at 1.62 Å, 3 Sm at 2.38–2.95 Å
O ×4 at 0.3925 0.0968 0.9633; neighbours 1 Si at 1.62 Å, 3 Sm at 2.40–2.73 Å
O ×4 at 0.2210 0.4321 0.9889; neighbours 1 Si at 1.62 Å, 3 Sm at 2.39–2.53 Å
O ×4 at 0.5487 0.3372 0.0461; neighbours 1 Si at 1.60 Å, 2 Sm at 2.31–2.38 Å
O ×4 at 0.2226 0.1120 0.0567; neighbours 2 Si at 1.65 Å, 1 Sm at 2.61 Å
O ×4 at 0.9683 0.0072 0.1371; neighbours 1 Si at 1.59 Å, 2 Sm at 2.34–2.77 Å
Volume 134.7 Å³ per formula unit, formation energy -3.568 eV/atom
Same arrangement of atoms: Nd2Si2O7

---

Coordination of U by N alone, 44 crystal sites

| neighbours | share |
| --- | --- |
| 6 | 66% |
| 7 | 23% |
| 4 | 5% |
| 8 | 5% |
| 5 | 2% |